Crystal structures (calculated, machine-learned potential, ±0.03 eV per atom)

MgCo6O6F6
Space group P1 (No. 1), 19 atoms in the conventional cell
Cell: a = 4.886 Å, b = 4.904 Å, c = 8.653 Å, α = 88.30 °, β = 88.45 °, γ = 86.71 °
Mg ×1 at 0.9803 0.4938 0.8306; neighbours 3 F at 1.89–2.01 Å, 3 O at 1.97–2.09 Å
Co ×1 at 0.9372 0.9559 0.0117; neighbours 3 O at 1.79–1.94 Å, 2 F at 2.01–2.13 Å
Co ×1 at 0.0419 0.0338 0.6499; neighbours 3 O at 1.82–1.99 Å, 3 F at 1.97–2.39 Å
Co ×1 at 0.0518 0.0705 0.3257; neighbours 3 O at 1.79–1.95 Å, 2 F at 2.03–2.06 Å
Co ×1 at 0.4643 0.5682 0.8266; neighbours 3 O at 1.95–2.04 Å, 3 F at 2.01–2.27 Å
Co ×1 at 0.5251 0.4746 0.1630; neighbours 3 O at 1.90–1.96 Å, 3 F at 1.99–2.21 Å
Co ×1 at 0.5113 0.4349 0.4991; neighbours 3 O at 1.89–1.95 Å, 3 F at 1.98–2.24 Å
O ×1 at 0.7976 0.1663 0.1628; neighbours 3 Co at 1.79–1.96 Å
O ×1 at 0.8117 0.1701 0.5005; neighbours 3 Co at 1.82–1.95 Å
O ×1 at 0.2741 0.3505 0.6679; neighbours 3 Co at 1.89–2.04 Å, 1 Mg at 2.09 Å
O ×1 at 0.3126 0.3124 0.3237; neighbours 3 Co at 1.79–1.95 Å
O ×1 at 0.7043 0.6524 0.9923; neighbours 3 Co at 1.91–1.95 Å, 1 Mg at 2.06 Å
O ×1 at 0.1569 0.8451 0.8325; neighbours 3 Co at 1.89–1.97 Å, 1 Mg at 1.97 Å
F ×1 at 0.7569 0.1913 0.8266; neighbours 1 Mg at 1.89 Å, 3 Co at 2.13–2.27 Å
F ×1 at 0.2423 0.3438 0.9889; neighbours 1 Mg at 2.00 Å, 2 Co at 2.08–2.21 Å
F ×1 at 0.7031 0.6480 0.3361; neighbours 2 Co at 1.98 Å
F ×1 at 0.7443 0.6622 0.6626; neighbours 3 Co at 2.01–2.39 Å, 1 Mg at 2.01 Å
F ×1 at 0.2104 0.8038 0.1666; neighbours 3 Co at 2.01–2.17 Å
F ×1 at 0.2464 0.8225 0.4902; neighbours 3 Co at 1.97–2.24 Å
Volume 206.8 Å³ per formula unit, formation energy -32.54 eV per formula unit

MgCo6O6F6
Space group Cm (No. 8), 38 atoms in the conventional cell
Cell: a = 27.473 Å, b = 3.029 Å, c = 4.928 Å, β = 95.92 °
Mg ×2 at 0.6903 0.0000 0.5786; neighbours 2 F at 1.89–1.99 Å, 4 O at 1.97–2.20 Å
Co ×2 at 0.0140 0.0000 0.0100; neighbours 4 O at 1.92–1.99 Å, 2 F at 2.06–2.10 Å
Co ×2 at 0.8610 0.0000 0.9245; neighbours 2 O at 1.83–1.98 Å, 4 F at 2.02–2.11 Å
Co ×2 at 0.6771 0.5000 0.0758; neighbours 2 O at 1.98–2.00 Å, 4 F at 2.05 Å
Co ×2 at 0.9368 0.5000 0.4030; neighbours 3 O at 1.83–1.93 Å, 3 F at 2.08–2.15 Å
Co ×2 at 0.7898 0.5000 0.4262; neighbours 3 O at 1.82 Å, 1 F at 1.95 Å
Co ×2 at 0.5907 0.0000 0.6102; neighbours 3 O at 1.75–2.05 Å, 3 F at 2.03–2.36 Å
O ×2 at 0.5506 0.0000 0.8637; neighbours 3 Co at 1.75–1.99 Å
O ×2 at 0.6397 0.5000 0.7110; neighbours 3 Co at 1.98–2.05 Å, 2 Mg at 2.20 Å
O ×2 at 0.8130 0.0000 0.5969; neighbours 3 Co at 1.82–1.98 Å
O ×2 at 0.7232 0.5000 0.4169; neighbours 2 Co at 1.82–2.00 Å, 2 Mg at 1.97 Å
O ×2 at 0.9006 0.0000 0.2460; neighbours 3 Co at 1.83–1.93 Å
O ×2 at 0.9829 0.5000 0.1610; neighbours 3 Co at 1.83–1.92 Å
F ×2 at 0.8934 0.5000 0.7415; neighbours 3 Co at 2.02–2.15 Å
F ×2 at 0.7194 0.0000 0.9427; neighbours 1 Mg at 1.89 Å, 2 Co at 2.06 Å
F ×2 at 0.9700 0.0000 0.6457; neighbours 3 Co at 2.06–2.08 Å
F ×2 at 0.5624 0.5000 0.3697; neighbours 3 Co at 2.03–2.10 Å
F ×2 at 0.8182 0.5000 0.0805; neighbours 3 Co at 1.95–2.11 Å
F ×2 at 0.6413 0.0000 0.2517; neighbours 1 Mg at 1.99 Å, 3 Co at 2.05–2.36 Å
Volume 204.0 Å³ per formula unit, formation energy -33.69 eV per formula unit

MgCo6O7F5
Space group P1 (No. 1), 19 atoms in the conventional cell
Cell: a = 5.609 Å, b = 5.731 Å, c = 7.416 Å, α = 105.87 °, β = 99.30 °, γ = 113.48 °
Mg ×1 at 0.3314 0.9703 0.8482; neighbours 3 F at 1.94–1.98 Å, 3 O at 1.97–2.17 Å
Co ×1 at 0.6547 0.5280 0.1868; neighbours 4 O at 1.84–1.91 Å, 1 F at 2.06 Å
Co ×1 at 0.6970 0.9998 0.6502; neighbours 3 O at 1.84–2.04 Å, 3 F at 1.98–2.15 Å
Co ×1 at 0.3365 0.0203 0.3594; neighbours 3 O at 1.89–1.92 Å, 3 F at 2.03–2.08 Å
Co ×1 at 0.3644 0.4416 0.7931; neighbours 5 O at 1.86–1.92 Å
Co ×1 at 0.0077 0.4835 0.4846; neighbours 4 O at 1.85–1.95 Å, 1 F at 2.05 Å
Co ×1 at 0.9721 0.0213 0.0265; neighbours 2 O at 1.89–2.00 Å, 4 F at 1.96–2.18 Å
O ×1 at 0.3799 0.6859 0.6621; neighbours 3 Co at 1.89–2.00 Å, 1 Mg at 1.97 Å
O ×1 at 0.0249 0.6972 0.3357; neighbours 3 Co at 1.85–1.91 Å
O ×1 at 0.4343 0.1632 0.6377; neighbours 3 Co at 1.89–2.04 Å, 1 Mg at 2.17 Å
O ×1 at 0.9934 0.3046 0.6601; neighbours 3 Co at 1.84–1.88 Å
O ×1 at 0.6385 0.3194 0.3436; neighbours 3 Co at 1.86–1.92 Å
O ×1 at 0.3030 0.2998 0.9962; neighbours 3 Co at 1.91–2.00 Å, 1 Mg at 1.99 Å
O ×1 at 0.6843 0.6831 0.9987; neighbours 3 Co at 1.84–1.89 Å
F ×1 at 0.5671 0.8117 0.3601; neighbours 3 Co at 1.98–2.08 Å
F ×1 at 0.9356 0.8246 0.7196; neighbours 1 Mg at 1.98 Å, 2 Co at 2.05–2.18 Å
F ×1 at 0.2359 0.8531 0.0600; neighbours 1 Mg at 1.94 Å, 2 Co at 2.04–2.08 Å
F ×1 at 0.7304 0.1740 0.9555; neighbours 1 Mg at 1.96 Å, 2 Co at 1.96–2.15 Å
F ×1 at 0.1019 0.2056 0.3137; neighbours 3 Co at 1.96–2.05 Å
Volume 200.2 Å³ per formula unit, formation energy -31.45 eV per formula unit

MgCo4O6F2
Space group Cm (No. 8), 26 atoms in the conventional cell
Cell: a = 8.211 Å, b = 6.045 Å, c = 5.706 Å, β = 94.74 °
Mg ×2 at 0.7959 0.5000 0.5227; neighbours 1 F at 1.82 Å, 3 O at 1.92–1.98 Å
Co ×2 at 0.4894 0.5000 0.0037; neighbours 4 O at 1.83–1.95 Å, 2 F at 2.07–2.22 Å
Co ×2 at 0.4679 0.5000 0.4933; neighbours 4 O at 1.82–1.90 Å, 2 F at 2.03–2.17 Å
Co ×2 at 0.0368 0.5000 0.2365; neighbours 4 O at 1.83–1.93 Å, 1 F at 2.03 Å
Co ×2 at 0.1039 0.5000 0.7565; neighbours 5 O at 1.82–2.05 Å
O ×2 at 0.3245 0.5000 0.7383; neighbours 3 Co at 1.82–1.95 Å
O ×4 at 0.0110 0.6943 0.9899; neighbours 3 Co at 1.83–1.98 Å
O ×4 at 0.9892 0.6903 0.4941; neighbours 3 Co at 1.88–2.05 Å, 1 Mg at 1.98 Å
O ×2 at 0.6202 0.5000 0.2800; neighbours 2 Co at 1.82–1.83 Å, 1 Mg at 1.92 Å
F ×2 at 0.2840 0.5000 0.2332; neighbours 3 Co at 2.03–2.22 Å
F ×2 at 0.6672 0.5000 0.7677; neighbours 1 Mg at 1.82 Å, 2 Co at 2.07–2.17 Å
Volume 141.1 Å³ per formula unit, formation energy -19.28 eV per formula unit

MgCo6O7F5
Space group P1 (No. 1), 19 atoms in the conventional cell
Cell: a = 5.109 Å, b = 5.161 Å, c = 8.431 Å, α = 89.06 °, β = 87.99 °, γ = 74.98 °
Mg ×1 at 0.5191 0.9836 0.3395; neighbours 4 F at 1.96–2.02 Å, 2 O at 1.97 Å
Co ×1 at 0.9457 0.9556 0.9688; neighbours 3 O at 1.78–1.99 Å, 2 F at 1.93–1.98 Å, 1 Co at 2.54 Å
Co ×1 at 0.9847 0.9879 0.6679; neighbours 3 O at 1.95–2.03 Å, 3 F at 1.96–2.15 Å, 1 Co at 2.54 Å
Co ×1 at 0.0128 0.0238 0.3236; neighbours 2 O at 1.94–1.98 Å, 4 F at 2.01–2.07 Å
Co ×1 at 0.5540 0.5607 0.8309; neighbours 5 O at 1.87–1.93 Å
Co ×1 at 0.4688 0.4814 0.1571; neighbours 4 O at 1.82–1.92 Å, 1 F at 2.10 Å
Co ×1 at 0.4905 0.4932 0.5047; neighbours 4 O at 1.80–1.89 Å
O ×1 at 0.7865 0.8011 0.8272; neighbours 3 Co at 1.78–2.03 Å
O ×1 at 0.7002 0.3225 0.6639; neighbours 3 Co at 1.82–1.95 Å
O ×1 at 0.6937 0.3186 0.9962; neighbours 3 Co at 1.82–1.99 Å
O ×1 at 0.6728 0.2984 0.3318; neighbours 3 Co at 1.86–1.94 Å, 1 Mg at 1.98 Å
O ×1 at 0.3235 0.7017 0.3312; neighbours 3 Co at 1.88–1.98 Å, 1 Mg at 1.97 Å
O ×1 at 0.3022 0.6970 0.9954; neighbours 3 Co at 1.83–1.98 Å
O ×1 at 0.3134 0.6940 0.6672; neighbours 3 Co at 1.80–1.95 Å
F ×1 at 0.8051 0.8399 0.1731; neighbours 2 Co at 1.98–2.07 Å, 1 Mg at 2.00 Å
F ×1 at 0.8077 0.8409 0.4883; neighbours 1 Mg at 1.96 Å, 2 Co at 2.04–2.07 Å
F ×1 at 0.1481 0.1463 0.8350; neighbours 2 Co at 1.93–1.96 Å
F ×1 at 0.2557 0.1858 0.1829; neighbours 1 Mg at 2.00 Å, 2 Co at 2.01–2.10 Å
F ×1 at 0.2154 0.1536 0.4940; neighbours 1 Mg at 2.02 Å, 2 Co at 2.02–2.15 Å
Volume 214.6 Å³ per formula unit, formation energy -30.69 eV per formula unit

MgCo6O7F5
Space group P1 (No. 1), 19 atoms in the conventional cell
Cell: a = 4.982 Å, b = 5.529 Å, c = 7.485 Å, α = 81.63 °, β = 82.18 °, γ = 80.37 °
Mg ×1 at 0.9996 0.0009 0.4968; neighbours 4 F at 1.94–1.97 Å, 2 O at 1.95–1.97 Å
Co ×1 at 0.5273 0.5282 0.0087; neighbours 5 O at 1.85–2.01 Å
Co ×1 at 0.4993 0.1628 0.3219; neighbours 4 O at 1.84–1.93 Å, 2 F at 2.31 Å
Co ×1 at 0.4946 0.8343 0.6699; neighbours 4 O at 1.82–1.92 Å, 2 F at 2.13–2.35 Å
Co ×1 at 0.0378 0.3799 0.6876; neighbours 2 O at 1.91–1.99 Å, 4 F at 1.93–2.39 Å
Co ×1 at 0.9566 0.6308 0.2833; neighbours 3 O at 1.76–1.99 Å, 2 F at 1.96–2.22 Å
Co ×1 at 0.9866 0.9925 0.9958; neighbours 3 O at 1.85–1.92 Å, 3 F at 1.95–2.17 Å
O ×1 at 0.8016 0.7132 0.0808; neighbours 3 Co at 1.76–2.01 Å
O ×1 at 0.6848 0.5485 0.7700; neighbours 3 Co at 1.82–1.91 Å
O ×1 at 0.6933 0.2069 0.0951; neighbours 3 Co at 1.84–1.89 Å
O ×1 at 0.6982 0.8594 0.4323; neighbours 3 Co at 1.92–1.99 Å, 1 Mg at 1.95 Å
O ×1 at 0.3094 0.1383 0.5590; neighbours 3 Co at 1.89–1.99 Å, 1 Mg at 1.97 Å
O ×1 at 0.3156 0.4663 0.2324; neighbours 3 Co at 1.85–1.88 Å
O ×1 at 0.3032 0.8018 0.9036; neighbours 3 Co at 1.85–1.87 Å
F ×1 at 0.8241 0.3413 0.4281; neighbours 3 Co at 1.96–2.39 Å, 1 Mg at 1.96 Å
F ×1 at 0.8310 0.0405 0.7458; neighbours 1 Mg at 1.96 Å, 3 Co at 2.09–2.35 Å
F ×1 at 0.1671 0.9608 0.2471; neighbours 1 Mg at 1.97 Å, 3 Co at 2.17–2.31 Å
F ×1 at 0.1749 0.2793 0.9197; neighbours 2 Co at 1.93–1.95 Å
F ×1 at 0.1950 0.6738 0.5685; neighbours 1 Mg at 1.94 Å, 2 Co at 1.97–2.13 Å
Volume 199.8 Å³ per formula unit, formation energy -31.52 eV per formula unit